## Crystal structures (computed, ±1.2 kcal/mol per atom)

### Pb4Ti3TeO13
Space group P1 (No. 1), 21 atoms in the conventional cell
Cell: a = 7.284 Å, b = 7.297 Å, c = 7.300 Å, α = 90.29 °, β = 119.86 °, γ = 119.77 °
Ti ×1 at 0.4944 0.4875 0.9988; neighbours 6 O at 1.84–2.08 Å
Ti ×1 at 0.4974 0.9894 0.0091; neighbours 6 O at 1.85–2.07 Å
Ti ×1 at 0.9826 0.4837 0.9942; neighbours 6 O at 1.80–2.13 Å
Te ×1 at 0.0018 0.5023 0.5005; neighbours 6 O at 1.90 Å
Pb ×1 at 0.5054 0.9997 0.4966; neighbours 7 O at 2.26–2.66 Å
Pb ×1 at 0.4884 0.5035 0.4708; neighbours 7 O at 2.29–2.88 Å
Pb ×1 at 0.0150 0.0095 0.5244; neighbours 7 O at 2.27–2.76 Å
Pb ×1 at 0.9630 0.9615 0.9903; neighbours 7 O at 2.32–2.93 Å
O ×1 at 0.6423 0.8259 0.0666; neighbours 2 Ti at 1.88–2.08 Å, 2 Pb at 2.40–2.76 Å
O ×1 at 0.8651 0.4332 0.6754; neighbours 1 Te at 1.91 Å, 1 Ti at 1.99 Å, 2 Pb at 2.63–2.71 Å
O ×1 at 0.2667 0.4471 0.0822; neighbours 2 Ti at 1.93–2.00 Å, 2 Pb at 2.36–2.93 Å
O ×1 at 0.2433 0.8146 0.6747; neighbours 1 Te at 1.91 Å, 1 Ti at 2.03 Å, 2 Pb at 2.56–2.66 Å
O ×1 at 0.2621 0.8305 0.0774; neighbours 2 Ti at 1.85–2.13 Å, 2 Pb at 2.53–2.60 Å
O ×1 at 0.2432 0.4315 0.6751; neighbours 1 Te at 1.91 Å, 1 Ti at 2.01 Å, 2 Pb at 2.55–2.72 Å
O ×1 at 0.3741 0.1910 0.9214; neighbours 2 Ti at 1.84–2.03 Å, 2 Pb at 2.44–2.92 Å
O ×1 at 0.1350 0.5675 0.3234; neighbours 1 Te at 1.91 Å, 1 Ti at 2.01 Å, 2 Pb at 2.54–2.63 Å
O ×1 at 0.7609 0.5747 0.9444; neighbours 2 Ti at 1.91–1.97 Å, 2 Pb at 2.37–2.88 Å
O ×1 at 0.7576 0.1933 0.3219; neighbours 1 Te at 1.90 Å, 1 Ti at 1.97 Å, 2 Pb at 2.60–2.69 Å
O ×1 at 0.7487 0.1912 0.9287; neighbours 2 Ti at 1.80–2.07 Å, 2 Pb at 2.64–2.71 Å
O ×1 at 0.7552 0.5655 0.3222; neighbours 1 Te at 1.91 Å, 1 Ti at 1.99 Å, 2 Pb at 2.53–2.71 Å
O ×1 at 0.2478 0.1218 0.3768; neighbours 4 Pb at 2.26–2.32 Å
Volume 275.2 Å³ per formula unit, formation energy -1031 kcal/mol

### Mg2PdCu
Space group P4/mmm (No. 123), 4 atoms in the conventional cell
Cell: a = 4.432 Å, c = 3.139 Å
Mg ×2 at 0.0000 0.5000 0.0000; neighbours 4 Cu at 2.72 Å, 4 Pd at 2.72 Å, 6 Mg at 3.13 Å
Cu ×1 at 0.5000 0.5000 0.5000; neighbours 8 Mg at 2.72 Å, 4 Pd at 3.13 Å, 2 Cu at 3.14 Å
Pd ×1 at 0.0000 0.0000 0.5000; neighbours 8 Mg at 2.72 Å, 4 Cu at 3.13 Å, 2 Pd at 3.14 Å
Volume 61.7 Å³ per formula unit, formation energy -38 kcal/mol

### EuZn2Ga2
Space group I4/mmm (No. 139), 10 atoms in the conventional cell
Cell: a = 4.232 Å, c = 10.918 Å
Eu ×2 at 0.0000 0.0000 0.0000; neighbours 8 Zn at 3.24 Å, 8 Ga at 3.45 Å, 4 Eu at 4.23 Å
Zn ×4 at 0.0000 0.0000 0.6135; neighbours 1 Zn at 2.48 Å, 4 Ga at 2.59 Å, 4 Eu at 3.24 Å
Ga ×4 at 0.5000 0.0000 0.7500; neighbours 4 Zn at 2.59 Å, 4 Ga at 2.99 Å, 4 Eu at 3.45 Å
Volume 97.8 Å³ per formula unit, formation energy -47 kcal/mol

### W4O9
Space group P4/m (No. 83), 13 atoms in the conventional cell
Cell: a = 6.443 Å, c = 3.767 Å
W ×4 at 0.6721 0.8989 0.5000; neighbours 6 O at 1.89–2.21 Å, 1 W at 2.57 Å
O ×1 at 0.0000 0.0000 0.5000; neighbours 4 W at 2.21 Å
O ×4 at 0.0995 0.6839 0.0000; neighbours 2 W at 1.89 Å
O ×4 at 0.2085 0.3860 0.5000; neighbours 3 W at 1.97–2.03 Å
Volume 156.4 Å³ per formula unit, formation energy -594 kcal/mol

### V4P9O32
Space group Cc (No. 9), 180 atoms in the conventional cell
Cell: a = 19.829 Å, b = 19.681 Å, c = 6.138 Å, β = 90.98 °
V ×4 at 0.4052 0.7144 0.6508; neighbours 6 O at 1.80–1.95 Å
V ×4 at 0.7092 0.1018 0.3534; neighbours 6 O at 1.77–1.98 Å
V ×4 at 0.7852 0.6036 0.8238; neighbours 6 O at 1.78–1.97 Å
V ×4 at 0.1020 0.7945 0.6630; neighbours 6 O at 1.81–1.95 Å
P ×4 at 0.4276 0.8752 0.5799; neighbours 4 O at 1.44–1.60 Å
P ×4 at 0.9342 0.8196 0.6644; neighbours 4 O at 1.49–1.57 Å
P ×4 at 0.8167 0.5658 0.3178; neighbours 4 O at 1.49–1.57 Å
P ×4 at 0.0704 0.6348 0.5993; neighbours 4 O at 1.44–1.60 Å
P ×4 at 0.8692 0.0730 0.4104; neighbours 4 O at 1.44–1.59 Å
P ×4 at 0.6770 0.9343 0.3417; neighbours 4 O at 1.50–1.56 Å
P ×4 at 0.7519 0.7489 0.0117; neighbours 4 O at 1.50–1.55 Å
P ×4 at 0.5691 0.6775 0.6707; neighbours 4 O at 1.50–1.58 Å
P ×4 at 0.6295 0.5676 0.9098; neighbours 4 O at 1.44–1.59 Å
O ×4 at 0.6996 0.4223 0.2938; neighbours 1 P at 1.58 Å, 1 V at 1.78 Å
O ×4 at 0.8134 0.4906 0.3486; neighbours 1 P at 1.49 Å, 1 V at 1.94 Å
O ×4 at 0.4910 0.9038 0.5126; neighbours 1 P at 1.44 Å
O ×4 at 0.8706 0.6280 0.8990; neighbours 1 P at 1.57 Å, 1 V at 1.81 Å
O ×4 at 0.7715 0.5949 0.1405; neighbours 1 P at 1.51 Å, 1 V at 1.97 Å
O ×4 at 0.8981 0.0092 0.4809; neighbours 1 P at 1.44 Å
O ×4 at 0.8008 0.3976 0.0339; neighbours 1 P at 1.55 Å, 1 V at 1.81 Å
O ×4 at 0.7455 0.1870 0.3673; neighbours 1 P at 1.55 Å, 1 V at 1.83 Å
O ×4 at 0.9928 0.8162 0.1349; neighbours 1 P at 1.53 Å, 1 V at 1.84 Å
O ×4 at 0.6934 0.1015 0.0595; neighbours 1 P at 1.54 Å, 1 V at 1.83 Å
O ×4 at 0.7244 0.0924 0.6711; neighbours 1 P at 1.51 Å, 1 V at 1.98 Å
O ×4 at 0.8920 0.5829 0.2686; neighbours 2 P at 1.57–1.60 Å
O ×4 at 0.6945 0.7394 0.1636; neighbours 1 P at 1.50 Å, 1 V at 1.95 Å
O ×4 at 0.6308 0.3793 0.5982; neighbours 1 P at 1.56 Å, 1 V at 1.81 Å
O ×4 at 0.4027 0.7013 0.9439; neighbours 1 P at 1.54 Å, 1 V at 1.82 Å
O ×4 at 0.6768 0.9901 0.8729; neighbours 1 P at 1.50 Å, 1 V at 1.92 Å
O ×4 at 0.8168 0.7517 0.1468; neighbours 1 P at 1.52 Å, 1 V at 1.88 Å
O ×4 at 0.6281 0.8674 0.9196; neighbours 1 P at 1.60 Å, 1 V at 1.77 Å
O ×4 at 0.8716 0.8689 0.0868; neighbours 1 P at 1.58 Å, 1 V at 1.81 Å
O ×4 at 0.9082 0.7714 0.8364; neighbours 1 P at 1.52 Å, 1 V at 1.95 Å
O ×4 at 0.7946 0.0693 0.3269; neighbours 1 P at 1.56 Å, 1 V at 1.82 Å
O ×4 at 0.6028 0.0846 0.7768; neighbours 2 P at 1.56–1.60 Å
O ×4 at 0.5774 0.6008 0.7415; neighbours 2 P at 1.58 Å
O ×4 at 0.0956 0.7770 0.3501; neighbours 1 P at 1.51 Å, 1 V at 1.95 Å
O ×4 at 0.6082 0.6893 0.4672; neighbours 1 P at 1.50 Å, 1 V at 1.90 Å
O ×4 at 0.5089 0.6749 0.1520; neighbours 1 P at 1.49 Å, 1 V at 1.94 Å
O ×4 at 0.6158 0.5023 0.4643; neighbours 1 P at 1.44 Å
O ×4 at 0.0755 0.7054 0.7044; neighbours 1 P at 1.53 Å, 1 V at 1.85 Å
O ×4 at 0.5054 0.8868 0.0148; neighbours 1 P at 1.44 Å
O ×4 at 0.9062 0.8924 0.7103; neighbours 2 P at 1.57–1.59 Å
O ×4 at 0.7572 0.6915 0.8402; neighbours 1 P at 1.55 Å, 1 V at 1.82 Å
O ×4 at 0.9319 0.6982 0.1759; neighbours 1 P at 1.56 Å, 1 V at 1.80 Å
Volume 598.7 Å³ per formula unit, formation energy -2372 kcal/mol

### SrCa7Mn6Fe2O24
Space group P1 (No. 1), 40 atoms in the conventional cell
Cell: a = 7.467 Å, b = 7.471 Å, c = 7.483 Å, α = 89.97 °, β = 89.83 °, γ = 89.92 °
Sr ×1 at 0.0121 0.7498 0.7606; neighbours 12 O at 2.41–3.07 Å
Ca ×1 at 0.4888 0.2493 0.7282; neighbours 11 O at 2.32–3.12 Å
Ca ×1 at 0.9791 0.2504 0.7336; neighbours 11 O at 2.34–3.15 Å
Ca ×1 at 0.4784 0.2507 0.2353; neighbours 12 O at 2.33–3.14 Å
Ca ×1 at 0.9830 0.2512 0.2321; neighbours 12 O at 2.32–3.03 Å
Ca ×1 at 0.5156 0.7485 0.7717; neighbours 11 O at 2.33–3.14 Å
Ca ×1 at 0.5216 0.7502 0.2639; neighbours 10 O at 2.34–2.88 Å
Ca ×1 at 0.0130 0.7505 0.2706; neighbours 12 O at 2.32–3.15 Å
Mn ×1 at 0.2513 0.0012 0.4988; neighbours 6 O at 1.89–1.91 Å
Mn ×1 at 0.7489 0.0011 0.4982; neighbours 6 O at 1.87–1.91 Å
Mn ×1 at 0.2502 0.4986 0.0004; neighbours 6 O at 1.89–1.92 Å
Mn ×1 at 0.7482 0.4986 0.0020; neighbours 6 O at 1.87–1.92 Å
Mn ×1 at 0.2511 0.4988 0.4987; neighbours 6 O at 1.89–1.92 Å
Mn ×1 at 0.7487 0.4990 0.4982; neighbours 6 O at 1.88–1.92 Å
Fe ×1 at 0.2504 0.0011 0.0005; neighbours 6 O at 1.84–1.93 Å
Fe ×1 at 0.7488 0.0013 0.0016; neighbours 6 O at 1.91–1.97 Å
O ×1 at 0.2934 0.2508 0.9702; neighbours 1 Mn at 1.89 Å, 1 Fe at 1.91 Å, 4 Ca at 2.32–3.03 Å
O ×1 at 0.7213 0.2523 0.0390; neighbours 1 Mn at 1.87 Å, 1 Fe at 1.91 Å, 4 Ca at 2.33–2.98 Å
O ×1 at 0.2274 0.2501 0.5430; neighbours 2 Mn at 1.89 Å, 4 Ca at 2.34–2.96 Å
O ×1 at 0.7844 0.2505 0.4719; neighbours 2 Mn at 1.88 Å, 4 Ca at 2.32–2.92 Å
O ×1 at 0.2131 0.7494 0.0332; neighbours 1 Mn at 1.91 Å, 1 Fe at 1.92 Å, 3 Ca at 2.32–2.98 Å, 1 Sr at 2.54 Å
O ×1 at 0.7680 0.7477 0.9734; neighbours 1 Mn at 1.88 Å, 1 Fe at 1.91 Å, 1 Sr at 2.42 Å, 3 Ca at 2.42–2.88 Å
O ×1 at 0.2746 0.7498 0.4580; neighbours 2 Mn at 1.91 Å, 3 Ca at 2.34–2.96 Å, 1 Sr at 2.99 Å
O ×1 at 0.7138 0.7494 0.5291; neighbours 2 Mn at 1.90 Å, 3 Ca at 2.34–2.95 Å, 1 Sr at 2.83 Å
O ×1 at 0.2914 0.9661 0.7484; neighbours 1 Mn at 1.91 Å, 1 Fe at 1.93 Å, 2 Ca at 2.34–2.58 Å, 1 Sr at 2.64 Å
O ×1 at 0.7174 0.0315 0.7480; neighbours 1 Mn at 1.90 Å, 1 Fe at 1.93 Å, 3 Ca at 2.36–2.60 Å, 1 Sr at 3.04 Å
O ×1 at 0.2131 0.0394 0.2504; neighbours 1 Mn at 1.90 Å, 1 Fe at 1.91 Å, 3 Ca at 2.34–2.63 Å
O ×1 at 0.7851 0.9669 0.2529; neighbours 1 Mn at 1.87 Å, 1 Fe at 1.92 Å, 4 Ca at 2.35–3.12 Å
O ×1 at 0.2906 0.5336 0.7492; neighbours 2 Mn at 1.92 Å, 3 Ca at 2.33–3.15 Å, 1 Sr at 2.63 Å
O ×1 at 0.7138 0.4668 0.7505; neighbours 2 Mn at 1.92 Å, 3 Ca at 2.35–2.58 Å, 1 Sr at 3.07 Å
O ×1 at 0.2137 0.4607 0.2499; neighbours 2 Mn at 1.90 Å, 3 Ca at 2.33–2.64 Å
O ×1 at 0.7879 0.5344 0.2510; neighbours 2 Mn at 1.89–1.91 Å, 4 Ca at 2.34–3.14 Å
O ×1 at 0.4915 0.9682 0.0372; neighbours 2 Fe at 1.84–1.96 Å, 4 Ca at 2.36–3.12 Å
O ×1 at 0.0082 0.0369 0.9664; neighbours 2 Fe at 1.85–1.97 Å, 3 Ca at 2.37–3.12 Å, 1 Sr at 2.64 Å
O ×1 at 0.5004 0.0330 0.4599; neighbours 2 Mn at 1.89 Å, 3 Ca at 2.34–2.58 Å
O ×1 at 0.0011 0.9758 0.5296; neighbours 2 Mn at 1.89–1.91 Å, 1 Sr at 2.42 Å, 3 Ca at 2.56–3.03 Å
O ×1 at 0.4987 0.5338 0.0396; neighbours 2 Mn at 1.90 Å, 3 Ca at 2.34–2.58 Å
O ×1 at 0.0004 0.4612 0.9652; neighbours 2 Mn at 1.91–1.92 Å, 3 Ca at 2.35–3.15 Å, 1 Sr at 2.65 Å
O ×1 at 0.5008 0.4669 0.4599; neighbours 2 Mn at 1.89 Å, 4 Ca at 2.34–3.14 Å
O ×1 at 0.0005 0.5244 0.5301; neighbours 2 Mn at 1.89 Å, 1 Sr at 2.41 Å, 3 Ca at 2.55–3.03 Å
Volume 417.4 Å³ per formula unit, formation energy -2259 kcal/mol

### As4N2Cl2O7
Space group P-1 (No. 2), 15 atoms in the conventional cell
Cell: a = 5.223 Å, b = 5.226 Å, c = 12.467 Å, α = 89.31 °, β = 89.87 °, γ = 62.22 °
As ×2 at 0.3371 0.3494 0.1899; neighbours 3 O at 1.74–1.77 Å, 1 Cl at 2.48 Å
As ×2 at 0.6886 0.7005 0.2028; neighbours 3 O at 1.78–1.81 Å
N ×2 at 0.4881 0.4897 0.4567; neighbours 1 N at 1.10 Å
Cl ×2 at 0.1321 0.1385 0.3221; neighbours 1 As at 2.48 Å
O ×2 at 0.5270 0.0273 0.1218; neighbours 2 As at 1.74–1.81 Å
O ×2 at 0.0118 0.5411 0.1217; neighbours 2 As at 1.74–1.81 Å
O ×2 at 0.5160 0.5324 0.1309; neighbours 2 As at 1.77 Å
O ×1 at 0.0000 0.0000 0.0000
Volume 301.0 Å³ per formula unit, formation energy -215 kcal/mol

### Zn3Sn2Si3O12
Space group P1 (No. 1), 80 atoms in the conventional cell
Cell: a = 9.739 Å, b = 10.542 Å, c = 10.648 Å, α = 104.89 °, β = 104.22 °, γ = 105.70 °
Zn: neighbours 3 to 6 O at 1.82–2.35 Å, 0 to 1 Sn at 2.64 Å
Si: neighbours 4 to 5 O at 1.57–1.85 Å
Sn: neighbours 4 to 6 O at 1.95–2.92 Å, 0 to 1 Zn at 2.64 Å
O: neighbours 1 to 2 Si at 1.57–1.85 Å, 0 to 2 Zn at 1.82–2.35 Å, 0 to 2 Sn at 1.95–2.92 Å
Volume 239.3 Å³ per formula unit, formation energy -1048 kcal/mol


## Crystal structures (±0.05 eV per atom)

CsMoC6
Space group Pm-3m (No. 221), 8 atoms in the conventional cell
Cell: a = 5.406 Å
Cs ×1; neighbours 24 C at 3.87 Å, 8 Mo at 4.68 Å, 6 Cs at 5.41 Å
Mo ×1; neighbours 6 C at 2.07 Å, 8 Cs at 4.68 Å
C ×6; neighbours 1 C at 1.26 Å, 1 Mo at 2.07 Å, 4 Cs at 3.87 Å
Volume 158.0 Å³ per formula unit, formation energy 7.54 eV per formula unit

Rb2Mg
Space group C2/m (No. 12), 12 atoms in the conventional cell
Cell: a = 14.823 Å, b = 4.801 Å, c = 10.884 Å, β = 111.14 °
Rb ×4; neighbours 3 Mg at 4.08–4.26 Å, 10 Rb at 4.30–5.17 Å
Rb ×4; neighbours 8 Rb at 3.99–5.17 Å, 5 Mg at 4.11–4.37 Å
Mg ×4; neighbours 2 Mg at 3.08 Å, 8 Rb at 4.08–4.37 Å
Volume 180.6 Å³ per formula unit, formation energy 0.48 eV per formula unit

YbAg2Si2
Space group I4/mmm (No. 139), 10 atoms in the conventional cell
Cell: a = 4.162 Å, c = 10.592 Å
Yb ×2; neighbours 8 Si at 3.15 Å, 8 Ag at 3.37 Å, 4 Yb at 4.16 Å
Si ×4; neighbours 1 Si at 2.27 Å, 4 Ag at 2.57 Å, 4 Yb at 3.15 Å
Ag ×4; neighbours 4 Si at 2.57 Å, 4 Ag at 2.94 Å, 4 Yb at 3.37 Å
Volume 91.7 Å³ per formula unit, formation energy -1.38 eV per formula unit
Same arrangement of atoms: ErAu2Si2, KIn2Ga2, ThAu2Si2, TbAg2Si2

CuInVO5
Space group P2_1/c (No. 14), 64 atoms in the conventional cell
Cell: a = 8.746 Å, b = 6.138 Å, c = 15.215 Å, β = 106.43 °
V ×4; neighbours 4 O at 1.64–1.76 Å
V ×4; neighbours 4 O at 1.68–1.76 Å
In ×4; neighbours 6 O at 2.12–2.21 Å
In ×4; neighbours 6 O at 2.12–2.20 Å
Cu ×4; neighbours 6 O at 1.94–2.47 Å
Cu ×4; neighbours 6 O at 1.95–2.47 Å
O ×4; neighbours 1 V at 1.74 Å, 1 Cu at 2.02 Å, 1 In at 2.16 Å
O ×4; neighbours 1 V at 1.68 Å, 2 Cu at 1.94–2.47 Å
O ×4; neighbours 1 V at 1.75 Å, 1 Cu at 1.95 Å, 1 In at 2.16 Å
O ×4; neighbours 2 Cu at 1.95 Å, 2 In at 2.12 Å
O ×4; neighbours 1 V at 1.64 Å, 2 Cu at 2.18–2.35 Å
O ×4; neighbours 1 Cu at 1.98 Å, 3 In at 2.14–2.19 Å
O ×4; neighbours 1 V at 1.68 Å, 1 In at 2.13 Å, 1 Cu at 2.47 Å
O ×4; neighbours 1 V at 1.75 Å, 1 Cu at 2.06 Å, 1 In at 2.12 Å
O ×4; neighbours 1 V at 1.76 Å, 2 In at 2.18–2.21 Å
O ×4; neighbours 1 V at 1.76 Å, 1 Cu at 1.96 Å, 1 In at 2.20 Å
Volume 97.9 Å³ per formula unit, formation energy -14.88 eV per formula unit

Gd2Tl
Space group P6_3/mmc (No. 194), 6 atoms in the conventional cell
Cell: a = 5.388 Å, c = 6.685 Å
Gd ×2; neighbours 5 Tl at 3.11–3.34 Å, 12 Gd at 3.53–4.57 Å
Gd ×2; neighbours 8 Gd at 3.34–3.53 Å, 6 Tl at 3.53 Å
Tl ×2; neighbours 11 Gd at 3.11–3.53 Å
Volume 84.0 Å³ per formula unit, formation energy -1.34 eV per formula unit
Same arrangement of atoms: Er2In, Sm2Tl, Co2Ge, Lu2In

Er6Co2Sn
Space group Immm (No. 71), 36 atoms in the conventional cell
Cell: a = 9.207 Å, b = 9.417 Å, c = 9.899 Å
Er ×8; neighbours 3 Co at 2.71–2.87 Å, 10 Er at 3.32–3.66 Å, 1 Sn at 3.34 Å
Er ×8; neighbours 2 Co at 2.68–3.12 Å, 2 Sn at 3.06–3.25 Å, 12 Er at 3.32–4.71 Å
Er ×8; neighbours 3 Co at 2.88–3.01 Å, 2 Sn at 3.15–3.57 Å, 10 Er at 3.42–3.97 Å
Co ×4; neighbours 1 Co at 2.28 Å, 8 Er at 2.71–3.12 Å
Co ×4; neighbours 8 Er at 2.68–3.01 Å, 1 Co at 2.94 Å, 1 Sn at 3.24 Å
Sn ×2; neighbours 12 Er at 3.25–3.57 Å
Sn ×2; neighbours 8 Er at 3.06–3.15 Å, 2 Co at 3.24 Å
Volume 214.5 Å³ per formula unit, formation energy -3.37 eV per formula unit